Mg2MnA3S8 (R-3m), A = Ti, Fe, Co and Ni (computed, ±0.7 kcal/mol per atom)

- Mg2MnTi3S8: a 7.218 Å, c 18.307 Å, volume per formula unit 275.4 Å³, A–S distance 2.46 Å, formation energy from the elements -471 kcal/mol
- Mg2MnFe3S8: a 7.030 Å, c 17.187 Å, volume per formula unit 245.2 Å³, A–S distance 2.32 Å, formation energy from the elements -247 kcal/mol
- Mg2MnCo3S8: a 6.957 Å, c 17.153 Å, volume per formula unit 239.6 Å³, A–S distance 2.28 Å, formation energy from the elements -265 kcal/mol
- Mg2MnNi3S8: a 7.018 Å, c 17.348 Å, volume per formula unit 246.7 Å³, A–S distance 2.31 Å, formation energy from the elements -235 kcal/mol


Mg2G3TiS8 (R-3m), G = La, Sm, Dy and Lu (±3 kJ/mol per atom)

- Mg2La3TiS8: a 8.041 Å, c 19.207 Å, volume per formula unit 358.5 Å³, G–S distance 2.81 Å, formation energy from the elements -2585 kJ/mol
- Mg2Sm3TiS8: a 7.852 Å, c 18.829 Å, volume per formula unit 335.1 Å³, G–S distance 2.73 Å, formation energy from the elements -2625 kJ/mol
- Mg2Dy3TiS8: a 7.765 Å, c 18.616 Å, volume per formula unit 324.0 Å³, G–S distance 2.68 Å, formation energy from the elements -2702 kJ/mol
- Mg2Lu3TiS8: a 7.658 Å, c 18.459 Å, volume per formula unit 312.5 Å³, G–S distance 2.64 Å, formation energy from the elements -2718 kJ/mol


Mg2J3TiS8 (R-3m), J = Sc, Y and La (±0.03 eV/atom)

compound	a (Å)	c (Å)	volume per formula unit (Å³)	energy of formation (eV/atom)
Mg2Sc3TiS8	7.479	18.143	293.0	-1.953
Mg2Y3TiS8	7.753	18.635	323.3	-2.029
Mg2La3TiS8	8.041	19.207	358.5	-1.914